## Relaxed crystal structures (calculated, from a machine-learned potential, ±0.03 eV/atom)

MgZnTi2O6
Space group R3 (No. 146), 30 atoms in the conventional cell
Cell: a = 5.047 Å, c = 13.853 Å
Mg ×3 at 0.0000 0.0000 0.3554
Ti ×3 at 0.6667 0.3333 0.4782
Ti ×3 at 0.3333 0.6667 0.5204
Zn ×3 at 0.0000 0.0000 0.6389
O ×9 at 0.9823 0.3575 0.5805
O ×9 at 0.0169 0.6482 0.4218
Volume 101.8 Å³ per formula unit, formation energy -2.990 eV/atom
Same arrangement of atoms: MgNiTi2O6, NiMnTi2O6

MgZn2Ti4O10
Space group Pm (No. 6), 17 atoms in the conventional cell
Cell: a = 5.379 Å, b = 3.273 Å, c = 12.692 Å, β = 98.06 °
Mg ×1 at 0.0040 0.0000 0.4619
Ti ×1 at 0.4054 0.0000 0.9009
Ti ×1 at 0.6149 0.5000 0.1045
Ti ×1 at 0.4995 0.5000 0.3833
Ti ×1 at 0.4598 0.0000 0.6242
Zn ×1 at 0.8529 0.5000 0.8326
Zn ×1 at 0.1625 0.0000 0.1673
O ×1 at 0.4436 0.5000 0.2413
O ×1 at 0.5826 0.0000 0.7648
O ×1 at 0.6084 0.5000 0.9397
O ×1 at 0.4137 0.0000 0.0676
O ×1 at 0.5517 0.5000 0.5636
O ×1 at 0.3365 0.0000 0.4058
O ×1 at 0.1371 0.0000 0.6094
O ×1 at 0.8377 0.5000 0.4056
O ×1 at 0.9535 0.5000 0.1534
O ×1 at 0.0666 0.0000 0.8582
Volume 221.3 Å³ per formula unit, formation energy -2.680 eV/atom